## Crystal structure (calculated, ±0.7 kcal/mol per atom)

### K2AlAuI6
Space group Fm-3m (No. 225), 40 atoms in the conventional cell
Cell: a = 11.340 Å
K ×8 at 0.2500 0.2500 0.7500; neighbours 12 I at 4.01 Å
Al ×4 at 0.0000 0.0000 0.0000; neighbours 6 I at 2.75 Å
Au ×4 at 0.5000 0.0000 0.0000; neighbours 6 I at 2.92 Å
I ×24 at 0.2421 0.0000 0.0000; neighbours 1 Al at 2.75 Å, 1 Au at 2.92 Å, 4 K at 4.01 Å
Volume 364.6 Å³ per formula unit, formation energy -192 kcal/mol
Same arrangement of atoms: Ba2MnTeO6, Rb2LiYI6, K2CoHgF6, Cs2NaTbCl6

## Crystal structures (±0.05 eV per atom)

U
Space group C2/c (No. 15), 12 atoms in the conventional cell
Cell: a = 7.368 Å, b = 7.825 Å, c = 5.352 Å, β = 124.83 °
U ×4 at 0.0000 0.8345 0.2500; neighbours 22 U at 2.65–4.81 Å
U ×8 at 0.7965 0.5844 0.4950; neighbours 22 U at 2.65–4.81 Å
Volume 21.1 Å³ per formula unit, formation energy 0.19 eV per formula unit

---

SrAu2Si2
Space group I4/mmm (No. 139), 10 atoms in the conventional cell
Cell: a = 4.383 Å, c = 10.087 Å
Sr ×2 at 0.5000 0.5000 0.5000; neighbours 8 Si at 3.32 Å, 8 Au at 3.34 Å, 4 Sr at 4.38 Å
Si ×4 at 0.0000 0.0000 0.6173; neighbours 1 Si at 2.37 Å, 4 Au at 2.57 Å, 4 Sr at 3.32 Å
Au ×4 at 0.5000 0.0000 0.7500; neighbours 4 Si at 2.57 Å, 4 Au at 3.10 Å, 4 Sr at 3.34 Å
Volume 96.9 Å³ per formula unit, formation energy -2.20 eV per formula unit

---

Mg2Co3VS8
Space group R-3m (No. 166), 42 atoms in the conventional cell
Cell: a = 6.978 Å, c = 17.077 Å
Mg ×6 at 0.0000 0.0000 0.1246; neighbours 4 S at 2.39–2.44 Å
V ×3 at 0.0000 0.0000 0.5000; neighbours 6 S at 2.40 Å
Co ×9 at 0.6667 0.8333 0.3333; neighbours 6 S at 2.29 Å
S ×18 at 0.6319 0.8160 0.0736; neighbours 2 Co at 2.29 Å, 1 Mg at 2.39 Å, 1 V at 2.40 Å
S ×6 at 0.3333 0.6667 0.3993; neighbours 3 Co at 2.31 Å, 1 Mg at 2.44 Å
Volume 240.1 Å³ per formula unit, formation energy -12.06 eV per formula unit

---

NdNi
Space group Cmcm (No. 63), 8 atoms in the conventional cell
Cell: a = 3.766 Å, b = 10.486 Å, c = 4.307 Å
Nd ×4 at 0.0000 0.6381 0.7500; neighbours 7 Ni at 2.91–3.02 Å, 10 Nd at 3.61–4.31 Å
Ni ×4 at 0.0000 0.9266 0.7500; neighbours 2 Ni at 2.65 Å, 7 Nd at 2.91–3.02 Å
Volume 42.5 Å³ per formula unit, formation energy -0.68 eV per formula unit